Crystal structures (computed, ±0.05 eV per atom)

### Hf2Zn
Space group I4/mmm (No. 139), 6 atoms in the conventional cell
Cell: a = 3.238 Å, c = 11.212 Å
Hf ×4 at 0.5000 0.5000 0.1584; neighbours 4 Zn at 2.90 Å, 9 Hf at 3.08–3.55 Å
Zn ×2 at 0.0000 0.0000 0.0000; neighbours 8 Hf at 2.90 Å
Volume 58.8 Å³ per formula unit, formation energy −0.59 eV per formula unit

### HfZrZn2
Space group Fm-3m (No. 225), 16 atoms in the conventional cell
Cell: a = 6.603 Å
Hf ×4 at 0.5000 0.0000 0.5000; neighbours 8 Zn at 2.86 Å, 6 Zr at 3.30 Å
Zr ×4 at 0.5000 0.5000 0.5000; neighbours 8 Zn at 2.86 Å, 6 Hf at 3.30 Å
Zn ×8 at 0.2500 0.7500 0.2500; neighbours 4 Hf at 2.86 Å, 4 Zr at 2.86 Å
Volume 72.0 Å³ per formula unit, formation energy −1.05 eV per formula unit

### HfZr
Space group P-6m2 (No. 187), 2 atoms in the conventional cell
Cell: a = 3.210 Å, c = 5.096 Å
Hf ×1 at 0.6667 0.3333 0.5000; neighbours 6 Zr at 3.15 Å, 6 Hf at 3.21 Å
Zr ×1 at 0.3333 0.6667 0.0000; neighbours 6 Hf at 3.15 Å, 6 Zr at 3.21 Å
Volume 45.5 Å³ per formula unit, formation energy 0.00 eV per formula unit

### HfZr3
Space group P6_3/mmc (No. 194), 8 atoms in the conventional cell
Cell: a = 6.432 Å, c = 5.115 Å
Hf ×2 at 0.6667 0.3333 0.2500; neighbours 12 Zr at 3.16–3.22 Å
Zr ×6 at 0.3340 0.1670 0.7500; neighbours 4 Hf at 3.16–3.22 Å, 8 Zr at 3.16–3.22 Å
Volume 91.6 Å³ per formula unit, formation energy 0.00 eV per formula unit

### Hg
Space group R-3m (No. 166), 3 atoms in the conventional cell
Cell: a = 5.103 Å, c = 3.159 Å
Hg ×3 at 0.0000 0.0000 0.0000; neighbours 8 Hg at 3.13–3.16 Å
Volume 23.7 Å³ per formula unit, formation energy 0.02 eV per formula unit

### Hg
Space group Im-3m (No. 229), 2 atoms in the conventional cell
Cell: a = 3.617 Å
Hg ×2 at 0.0000 0.0000 0.0000; neighbours 8 Hg at 3.13 Å
Volume 23.7 Å³ per formula unit, formation energy 0.02 eV per formula unit

### Hg
Space group I4/mmm (No. 139), 2 atoms in the conventional cell
Cell: a = 3.599 Å, c = 3.661 Å
Hg ×2 at 0.0000 0.0000 0.5000; neighbours 8 Hg at 3.13 Å
Volume 23.7 Å³ per formula unit, formation energy 0.02 eV per formula unit

### Hg
Space group C2 (No. 5), 40 atoms in the conventional cell
Cell: a = 10.980 Å, b = 11.030 Å, c = 7.812 Å, β = 90.16 °
Hg ×4 at 0.2272 0.8970 0.9548; neighbours 8 Hg at 3.00–3.24 Å
Hg ×4 at 0.6253 0.3526 0.6036; neighbours 9 Hg at 3.00–3.25 Å
Hg ×4 at 0.6044 0.2272 0.2048; neighbours 8 Hg at 3.00–3.25 Å
Hg ×4 at 0.3556 0.8754 0.3557; neighbours 9 Hg at 3.00–3.24 Å
Hg ×2 at 0.5000 0.0829 0.5000; neighbours 8 Hg at 3.00–3.23 Å
Hg ×2 at 0.5000 0.9177 0.0000; neighbours 8 Hg at 3.00–3.24 Å
Hg ×4 at 0.6459 0.1234 0.8544; neighbours 9 Hg at 3.00–3.24 Å
Hg ×4 at 0.3966 0.7710 0.7069; neighbours 8 Hg at 3.00–3.21 Å
Hg ×4 at 0.3760 0.6459 0.1050; neighbours 9 Hg at 2.98–3.24 Å
Hg ×4 at 0.7733 0.1023 0.4558; neighbours 8 Hg at 3.01–3.24 Å
Hg ×4 at 0.9198 0.9992 0.7507; neighbours 8 Hg at 2.98–3.24 Å
Volume 23.7 Å³ per formula unit, formation energy 0.04 eV per formula unit

Crystal structure (±0.6 kJ/mol per atom)

### Hg
Space group I-43m (No. 217), 58 atoms in the conventional cell
Cell: a = 11.050 Å
Hg ×2; neighbours 4 Hg at 3.12 Å
Hg ×8; neighbours 10 Hg at 3.10–3.29 Å
Hg ×24; neighbours 8 Hg at 3.02–3.28 Å
Hg ×24; neighbours 10 Hg at 3.01–3.29 Å
Volume 23.3 Å³ per formula unit, formation energy 2 kJ/mol